# Crystal structures (computed, ±0.05 eV/atom)

LaPdTl
Space group P-62m (No. 189), 9 atoms in the conventional cell
Cell: a = 7.829 Å, c = 4.026 Å
La ×3 at 0.5917 0.0000 0.5000; neighbours 5 Pd at 3.11–3.20 Å, 6 Tl at 3.31–3.45 Å, 6 La at 4.03–4.11 Å
Tl ×3 at 0.2567 0.0000 0.0000; neighbours 4 Pd at 2.84–2.96 Å, 6 La at 3.31–3.45 Å, 2 Tl at 3.48 Å
Pd ×2 at 0.3333 0.6667 0.0000; neighbours 3 Tl at 2.96 Å, 6 La at 3.11 Å
Pd ×1 at 0.0000 0.0000 0.5000; neighbours 6 Tl at 2.84 Å, 3 La at 3.20 Å
Volume 71.2 Å³ per formula unit, formation energy -0.804 eV/atom

---

La3Pd4Zn4
Space group Immm (No. 71), 22 atoms in the conventional cell
Cell: a = 4.184 Å, b = 7.412 Å, c = 14.347 Å
La ×2 at 0.5000 0.5000 0.0000; neighbours 6 Pd at 3.08 Å, 8 Zn at 3.55 Å, 6 La at 4.14–4.18 Å
La ×4 at 0.5000 0.0000 0.8714; neighbours 8 Pd at 3.06–3.91 Å, 6 Zn at 3.16 Å, 5 La at 3.69–4.18 Å
Zn ×8 at 0.5000 0.8082 0.6737; neighbours 4 Pd at 2.60–2.78 Å, 1 Zn at 2.84 Å, 5 La at 3.16–3.55 Å
Pd ×4 at 0.5000 0.5000 0.7846; neighbours 6 Zn at 2.60–2.78 Å, 5 La at 3.06–3.91 Å
Pd ×4 at 0.0000 0.8048 0.0000; neighbours 2 Zn at 2.63 Å, 1 Pd at 2.89 Å, 6 La at 3.08–3.14 Å
Volume 222.5 Å³ per formula unit, formation energy -0.700 eV/atom

---

LaPm3
Space group P6_3/mmc (No. 194), 8 atoms in the conventional cell
Cell: a = 7.321 Å, c = 5.875 Å
La ×2 at 0.6667 0.3333 0.2500; neighbours 12 Pm at 3.64–3.66 Å, 6 La at 5.15 Å
Pm ×6 at 0.8357 0.1643 0.7500; neighbours 8 Pm at 3.60–3.71 Å, 4 La at 3.64–3.66 Å
Volume 136.4 Å³ per formula unit, formation energy 0.041 eV/atom